Polymorphs of Ba2EuBiO6 (calculated, from a machine-learned potential, ±6 kJ/mol)

A) Pn-3, 159.9 Å³ per formula unit, relative energy 0.0 kJ/mol
   Ba: 12 O at 3.05 Å
   Ba: 12 O at 2.81–3.28 Å
   Eu: 6 O at 2.25 Å
   Bi: 6 O at 2.08 Å
   O: 1 Bi at 2.08 Å, 1 Eu at 2.25 Å, 4 Ba at 2.81–3.28 Å

B) Fm-3m, 160.4 Å³ per formula unit, relative energy 4.2 kJ/mol
   Ba: 12 O at 3.05 Å
   Eu: 6 O at 2.24 Å
   Bi: 6 O at 2.07 Å
   O: 1 Bi at 2.07 Å, 1 Eu at 2.24 Å, 4 Ba at 3.05 Å